Crystal structures (computed, ±1.2 kcal/mol per atom)

ZrRu3C
Space group Pm-3m (No. 221), 5 atoms in the conventional cell
Cell: a = 4.062 Å
Zr ×1 at 0.5000 0.5000 0.5000
Ru ×3 at 0.5000 0.0000 0.0000
C ×1 at 0.0000 0.0000 0.0000
Volume 67.0 Å³ per formula unit, formation energy -40 kcal/mol
Same arrangement of atoms: TmRh3C

CS
Space group P4/nmm (No. 129), 4 atoms in the conventional cell, origin choice 2
Cell: a = 3.534 Å, c = 3.788 Å
C ×2 at 0.7500 0.2500 0.0000
S ×2 at 0.2500 0.2500 0.1737
Volume 23.7 Å³ per formula unit, formation energy 66 kcal/mol

C3S8
Space group P-1 (No. 2), 22 atoms in the conventional cell
Cell: a = 4.328 Å, b = 9.037 Å, c = 11.679 Å, α = 102.05 °, β = 96.15 °, γ = 93.03 °
C ×2 at 0.7143 0.8607 0.7962
C ×2 at 0.6776 0.7891 0.6804
C ×2 at 0.3520 0.0251 0.6896
S ×2 at 0.1451 0.3748 0.3824
S ×2 at 0.3992 0.5484 0.3360
S ×2 at 0.1680 0.5614 0.1744
S ×2 at 0.3193 0.3792 0.0621
S ×2 at 0.0576 0.1950 0.0883
S ×2 at 0.5231 0.0256 0.8308
S ×2 at 0.4414 0.8720 0.5857
S ×2 at 0.1262 0.1553 0.6570
Volume 221.4 Å³ per formula unit, formation energy 53 kcal/mol


Crystal structure (±0.7 kcal/mol per atom)

### CS30
Space group P1 (No. 1), 31 atoms in the conventional cell
Cell: a = 6.831 Å, b = 10.742 Å, c = 12.845 Å, α = 65.72 °, β = 77.49 °, γ = 86.00 °
C ×1 at 0.9994 0.9983 0.9993; neighbours 2 S at 1.55 Å
S ×1 at 0.1905 0.2455 0.2239; neighbours 2 S at 2.06–2.07 Å
S ×1 at 0.8108 0.7510 0.7765; neighbours 2 S at 2.06–2.07 Å
S ×1 at 0.7041 0.7130 0.1192; neighbours 2 S at 2.04–2.06 Å
S ×1 at 0.9168 0.6016 0.0560; neighbours 2 S at 2.06 Å
S ×1 at 0.2896 0.2845 0.8871; neighbours 2 S at 2.05 Å
S ×1 at 0.0740 0.3949 0.9493; neighbours 2 S at 2.06 Å
S ×1 at 0.3671 0.7579 0.7099; neighbours 2 S at 2.03–2.13 Å
S ×1 at 0.4949 0.2834 0.1546; neighbours 2 S at 2.03–2.07 Å
S ×1 at 0.6349 0.2442 0.2887; neighbours 2 S at 2.03–2.13 Å
S ×1 at 0.5054 0.7182 0.8447; neighbours 2 S at 2.03–2.07 Å
S ×1 at 0.4574 0.4295 0.7406; neighbours 2 S at 2.05–2.11 Å
S ×1 at 0.5278 0.5696 0.2618; neighbours 2 S at 2.04–2.14 Å
S ×1 at 0.3698 0.9756 0.6299; neighbours 2 S at 1.93–2.13 Å
S ×1 at 0.6336 0.0267 0.3681; neighbours 2 S at 1.93–2.13 Å
S ×1 at 0.8955 0.6006 0.7167; neighbours 2 S at 2.06 Å
S ×1 at 0.3005 0.4551 0.6092; neighbours 2 S at 1.95–2.11 Å
S ×1 at 0.1000 0.3931 0.2864; neighbours 2 S at 2.06 Å
S ×1 at 0.6866 0.5378 0.3968; neighbours 2 S at 1.92–2.14 Å
S ×1 at 0.6055 0.6657 0.4662; neighbours 1 S at 1.92 Å
S ×1 at 0.8449 0.4187 0.8622; neighbours 2 S at 2.06 Å
S ×1 at 0.4314 0.3484 0.5233; neighbours 1 S at 1.95 Å
S ×1 at 0.1469 0.5767 0.1427; neighbours 2 S at 2.06 Å
S ×1 at 0.7485 0.9918 0.5017; neighbours 1 S at 1.93 Å
S ×1 at 0.2535 0.0106 0.4969; neighbours 1 S at 1.93 Å
S ×1 at 0.1638 0.9349 0.9327; neighbours 1 C at 1.55 Å
S ×1 at 0.8352 0.0616 0.0661; neighbours 1 C at 1.55 Å
S ×1 at 0.6824 0.0798 0.7853; neighbours 1 S at 1.90 Å
S ×1 at 0.3244 0.9234 0.2082; neighbours 1 S at 1.90 Å
S ×1 at 0.1050 0.8157 0.3206; neighbours 1 S at 1.90 Å
S ×1 at 0.8999 0.1923 0.6755; neighbours 1 S at 1.90 Å
Volume 838.6 Å³ per formula unit, formation energy 120 kcal/mol